Polymorphs of HoNiSn (calculated, machine-learned potential, ±1.9 kJ/mol)

1) P-62m, 57.9 Å³ per formula unit, relative energy 4.4 kJ/mol; a = 7.203 Å, c = 3.864 Å
   Ho (0.406, 0.406, 0.000): 5 Ni at 2.92 Å, 6 Sn at 3.10–3.21 Å, 6 Ho at 3.79–3.86 Å
   Ni (0.000, 0.000, 0.000): 6 Sn at 2.68 Å, 3 Ho at 2.93 Å
   Ni (0.667, 0.333, 0.500): 3 Sn at 2.71 Å, 6 Ho at 2.92 Å
   Sn (0.742, 0.742, 0.500): 4 Ni at 2.68–2.71 Å, 6 Ho at 3.10–3.21 Å, 2 Sn at 3.22 Å
2) Pnma, 59.1 Å³ per formula unit, relative energy 0.0 kJ/mol; a = 7.045 Å, b = 4.436 Å, c = 7.566 Å
   Ho (0.987, 0.750, 0.204): 6 Ni at 2.97–3.26 Å, 6 Sn at 3.08–3.17 Å, 6 Ho at 3.59–4.44 Å
   Ni (0.801, 0.250, 0.416): 4 Sn at 2.57–2.76 Å, 6 Ho at 2.97–3.26 Å
   Sn (0.808, 0.750, 0.588): 4 Ni at 2.57–2.76 Å, 6 Ho at 3.08–3.17 Å


Polymorphs of HoNp3 (±3 kJ/mol)

1) I4/mmm, 100.2 Å³ per formula unit, relative energy 0.0 kJ/mol; a = 4.639 Å, c = 9.309 Å
   Ho (0.500, 0.500, 0.500): 14 Np at 3.28–4.65 Å, 4 Ho at 4.64 Å
   Np (0.500, 0.000, 0.750): 14 Np at 3.28–4.65 Å, 4 Ho at 3.29 Å
   Np (0.500, 0.500, 0.000): 6 Ho at 3.28–4.65 Å, 12 Np at 3.29–4.64 Å
2) Pm-3m, 100.8 Å³ per formula unit, relative energy 0.4 kJ/mol; a = 4.653 Å
   Ho (0.000, 0.000, 0.000): 12 Np at 3.29 Å, 6 Ho at 4.65 Å
   Np (0.500, 0.000, 0.500): 14 Np at 3.29–4.65 Å, 4 Ho at 3.29 Å


Polymorphs of HoO3 (±7 meV/atom)

a) Immm, 54.5 Å³ per formula unit, relative energy 0 meV/atom
   Ho: 8 O at 2.23–2.42 Å
   O: 1 O at 1.36 Å, 2 Ho at 2.42 Å
   O: 4 Ho at 2.23–2.27 Å

b) P6_3/m, 60.0 Å³ per formula unit, relative energy 685 meV/atom
   Ho: 9 O at 2.28–2.38 Å
   O: 3 Ho at 2.28–2.38 Å


Polymorphs of HoP5O14

A) C2/c, 252.3 Å³ per formula unit, relative energy 0 meV/atom
   Ho: 8 O at 2.26–2.37 Å
   P: 4 O at 1.46–1.63 Å
   O: 1 to 2 P at 1.46–1.63 Å, 0 to 1 Ho at 2.26–2.37 Å
B) Pnma, 244.7 Å³ per formula unit, relative energy 0 meV/atom
   Ho: 8 O at 2.27–2.47 Å
   P: 4 O at 1.46–1.62 Å
   O: 1 to 2 P at 1.46–1.62 Å, 0 to 1 Ho at 2.27–2.47 Å


Polymorphs of HoPd

a) Pnma, 42.6 Å³ per formula unit, energy above the lowest 0 meV/atom; a = 6.878 Å, b = 4.504 Å, c = 5.504 Å
   Ho (0.683, 0.750, 0.355): 7 Pd at 2.87–2.97 Å, 10 Ho at 3.63–4.50 Å
   Pd (0.541, 0.750, 0.846): 7 Ho at 2.87–2.97 Å, 2 Pd at 2.88 Å

b) Pm-3m, 41.0 Å³ per formula unit, energy above the lowest 11 meV/atom; a = 3.447 Å
   Ho (0.000, 0.000, 0.000): 8 Pd at 2.99 Å, 6 Ho at 3.45 Å
   Pd (0.500, 0.500, 0.500): 8 Ho at 2.99 Å, 6 Pd at 3.45 Å


Polymorphs of HoPdGe (±1.9 kJ/mol)

a) Imm2, 56.2 Å³ per formula unit, energy above the lowest 1.4 kJ/mol; a = 4.350 Å, b = 20.660 Å, c = 7.508 Å
   Ho: 6 Pd at 2.92–3.20 Å, 6 Ge at 2.96–3.21 Å, 6 Ho at 3.48–4.35 Å
   Ge: 3 to 4 Pd at 2.52–2.87 Å, 6 Ho at 2.96–3.21 Å, 0 to 1 Ge at 2.70 Å
   Pd: 3 to 4 Ge at 2.52–2.87 Å, 6 Ho at 2.92–3.20 Å, 0 to 1 Pd at 2.99 Å
b) C2/m, 56.7 Å³ per formula unit, energy above the lowest 27.3 kJ/mol; a = 10.294 Å, b = 4.298 Å, c = 6.910 Å, β = 132.1 °
   Ho: 6 Pd at 3.01–3.17 Å, 6 Ge at 3.01–3.23 Å, 6 Ho at 3.40–4.30 Å
   Ge: 3 Pd at 2.49–2.70 Å, 1 Ge at 2.55 Å, 6 Ho at 3.01–3.23 Å
   Pd: 3 Ge at 2.49–2.70 Å, 1 Pd at 2.80 Å, 6 Ho at 3.01–3.17 Å
c) Pmmn, 56.2 Å³ per formula unit, energy above the lowest 0.0 kJ/mol; a = 4.353 Å, b = 13.747 Å, c = 7.508 Å
   Ho: 6 Pd at 2.91–3.19 Å, 6 Ge at 2.97–3.19 Å, 6 Ho at 3.48–4.35 Å
   Ge: 3 to 4 Pd at 2.52–2.79 Å, 6 Ho at 2.97–3.19 Å, 0 to 1 Ge at 2.70 Å
   Pd: 3 to 4 Ge at 2.52–2.79 Å, 6 Ho at 2.91–3.19 Å, 0 to 1 Pd at 3.00 Å